## Relaxed crystal structures (computed, machine-learned potential, ±0.07 eV per atom)

### Cr7P6O24
Space group P-1 (No. 2), 37 atoms in the conventional cell
Cell: a = 6.243 Å, b = 7.981 Å, c = 9.289 Å, α = 107.07 °, β = 108.26 °, γ = 100.84 °
Cr ×2 at 0.2891 0.3242 0.8052; neighbours 5 O at 2.03–2.20 Å
Cr ×2 at 0.6202 0.0377 0.3916; neighbours 6 O at 1.88–2.05 Å
Cr ×1 at 0.0000 0.5000 0.5000; neighbours 6 O at 2.00–2.33 Å
Cr ×2 at 0.0487 0.2108 0.0256; neighbours 6 O at 1.89–2.06 Å
P ×2 at 0.0985 0.0986 0.3350; neighbours 4 O at 1.48–1.56 Å
P ×2 at 0.7757 0.3533 0.7390; neighbours 4 O at 1.49–1.56 Å
P ×2 at 0.6057 0.2569 0.1359; neighbours 4 O at 1.51–1.56 Å
O ×2 at 0.2699 0.5426 0.7368; neighbours 1 P at 1.55 Å, 2 Cr at 2.03–2.19 Å
O ×2 at 0.7501 0.2027 0.0371; neighbours 1 P at 1.51 Å, 1 Cr at 1.89 Å
O ×2 at 0.5595 0.1332 0.2252; neighbours 1 P at 1.51 Å, 1 Cr at 1.88 Å
O ×2 at 0.7768 0.2881 0.5657; neighbours 1 P at 1.54 Å, 2 Cr at 1.99–2.33 Å
O ×2 at 0.1268 0.2958 0.4175; neighbours 1 P at 1.48 Å, 1 Cr at 2.00 Å
O ×2 at 0.0762 0.0480 0.1549; neighbours 1 P at 1.55 Å, 2 Cr at 2.01–2.06 Å
O ×2 at 0.2056 0.4469 0.2024; neighbours 1 P at 1.49 Å, 1 Cr at 1.92 Å
O ×2 at 0.6811 0.9548 0.5795; neighbours 1 P at 1.56 Å, 2 Cr at 1.99 Å
O ×2 at 0.4542 0.7607 0.2602; neighbours 1 P at 1.55 Å, 2 Cr at 2.04 Å
O ×2 at 0.8843 0.9720 0.3404; neighbours 1 P at 1.54 Å, 2 Cr at 1.97–2.20 Å
O ×2 at 0.6364 0.7575 0.9908; neighbours 1 P at 1.56 Å, 2 Cr at 1.99–2.13 Å
O ×2 at 0.0079 0.6806 0.1461; neighbours 1 P at 1.56 Å, 2 Cr at 2.00–2.04 Å
Volume 399.7 Å³ per formula unit, formation energy -90.10 eV per formula unit

### CaGe2O5
Space group Pbam (No. 55), 32 atoms in the conventional cell
Cell: a = 7.278 Å, b = 8.252 Å, c = 5.695 Å
Ca ×4 at 0.8647 0.1661 0.5000; neighbours 8 O at 2.31–2.52 Å
Ge ×4 at 0.1093 0.1456 0.0000; neighbours 5 O at 1.81–1.86 Å
Ge ×4 at 0.0000 0.5000 0.2535; neighbours 6 O at 1.87–1.93 Å, 1 Ge at 2.81 Å
O ×4 at 0.3439 0.0719 0.0000; neighbours 3 Ge at 1.81–1.93 Å
O ×4 at 0.8428 0.4448 0.5000; neighbours 2 Ge at 1.87 Å, 2 Ca at 2.31–2.37 Å
O ×4 at 0.0000 0.0000 0.2078; neighbours 2 Ge at 1.86 Å, 2 Ca at 2.37 Å
O ×8 at 0.6058 0.2073 0.2393; neighbours 2 Ge at 1.83–1.88 Å, 2 Ca at 2.42–2.52 Å
Volume 85.5 Å³ per formula unit, formation energy -19.54 eV per formula unit

### NpSb3
Space group P6_3/mmc (No. 194), 8 atoms in the conventional cell
Cell: a = 6.403 Å, c = 5.770 Å
Np ×2 at 0.6667 0.3333 0.2500; neighbours 12 Sb at 3.20–3.39 Å, 6 Np at 4.69 Å
Sb ×6 at 0.3450 0.1725 0.7500; neighbours 4 Sb at 3.09–3.31 Å, 4 Np at 3.20–3.39 Å
Volume 102.4 Å³ per formula unit, formation energy -1.49 eV per formula unit